Crystal structures (computed, ±0.07 eV per atom)

### ThFe2SiC
Space group Cmcm (No. 63), 20 atoms in the conventional cell
Cell: a = 3.869 Å, b = 10.694 Å, c = 6.847 Å
Th ×4 at 0.5000 0.4436 0.7500
Fe ×8 at 0.5000 0.1648 0.5609
Si ×4 at 0.0000 0.2258 0.7500
C ×4 at 0.0000 0.5000 0.0000
Volume 70.8 Å³ per formula unit, formation energy -2.47 eV per formula unit

### BaMg14Mn
Space group Amm2 (No. 38), 32 atoms in the conventional cell
Cell: a = 10.493 Å, b = 6.405 Å, c = 11.647 Å
Ba ×2 at 0.5000 0.0000 0.6891
Mg ×2 at 0.0000 0.5000 0.6659
Mg ×2 at 0.0000 0.0000 0.6648
Mg ×4 at 0.5000 0.7494 0.4356
Mg ×4 at 0.0000 0.7582 0.4156
Mg ×8 at 0.2415 0.7465 0.5767
Mg ×4 at 0.2684 0.0000 0.3214
Mg ×4 at 0.2293 0.5000 0.3375
Mn ×2 at 0.5000 0.5000 0.6528
Volume 391.4 Å³ per formula unit, formation energy 1.59 eV per formula unit

### RbK2LaV2O8
Space group P-3m1 (No. 164), 14 atoms in the conventional cell
Cell: a = 6.069 Å, c = 7.730 Å
K ×2 at 0.3333 0.6667 0.6885
Rb ×1 at 0.0000 0.0000 0.0000
La ×1 at 0.0000 0.0000 0.5000
V ×2 at 0.3333 0.6667 0.2326
O ×2 at 0.3333 0.6667 0.0191
O ×6 at 0.1788 0.8212 0.3121
Volume 246.6 Å³ per formula unit, formation energy -37.71 eV per formula unit
Same arrangement of atoms: RbK2TbV2O8, RbK2HoV2O8, RbK2LuV2O8, RbK2EuV2O8

### Li2RhF6
Space group P2_1/c (No. 14), 18 atoms in the conventional cell
Cell: a = 4.584 Å, b = 4.583 Å, c = 10.038 Å, β = 116.44 °
Li ×4 at 0.6559 0.9989 0.6653
Rh ×2 at 0.0000 0.5000 0.5000
F ×4 at 0.6448 0.6958 0.3395
F ×4 at 0.7099 0.2913 0.0009
F ×4 at 0.0377 0.1938 0.8422
Volume 94.4 Å³ per formula unit, formation energy -20.67 eV per formula unit

### NdScSb
Space group I4/mmm (No. 139), 12 atoms in the conventional cell
Cell: a = 4.407 Å, c = 16.381 Å
Nd ×4 at 0.5000 0.5000 0.3243
Sc ×4 at 0.0000 0.5000 0.5000
Sb ×4 at 0.5000 0.5000 0.1262
Volume 79.5 Å³ per formula unit, formation energy -3.02 eV per formula unit
Same arrangement of atoms: EuScGe, LaScSi, YTiGe, PrScSi

### MgMoW3Te4Se2S2
Space group P1 (No. 1), 13 atoms in the conventional cell
Cell: a = 3.355 Å, b = 3.355 Å, c = 40.674 Å, α = 87.64 °, β = 89.88 °, γ = 60.01 °
Mg ×1 at 0.3734 0.5429 0.6135
Te ×1 at 0.4044 0.4897 0.6898
Te ×1 at 0.9408 0.4199 0.3022
Te ×1 at 0.4322 0.4299 0.7816
Te ×1 at 0.9684 0.3602 0.3942
Mo ×1 at 0.7515 0.7932 0.7356
W ×1 at 0.4658 0.3550 0.9031
W ×1 at 0.0022 0.2807 0.5099
W ×1 at 0.2879 0.7235 0.3481
Se ×1 at 0.8113 0.6621 0.9436
Se ×1 at 0.7870 0.7147 0.8626
S ×1 at 0.3466 0.5902 0.5467
S ×1 at 0.3244 0.6380 0.4731
Volume 396.1 Å³ per formula unit, formation energy -4.82 eV per formula unit